## Crystal structures (calculated, from a machine-learned potential, ±1.2 kcal/mol per atom)

CuHoS2
Space group Pnma (No. 62), 16 atoms in the conventional cell
Cell: a = 13.350 Å, b = 3.950 Å, c = 6.201 Å
Ho ×4 at 0.1353 0.2500 0.9946
Cu ×4 at 0.9523 0.2500 0.6176
S ×4 at 0.7943 0.2500 0.7669
S ×4 at 0.9618 0.2500 0.2399
Volume 81.7 Å³ per formula unit, formation energy −151 kcal/mol

CuHo3SiS7
Space group P6_3 (No. 173), 24 atoms in the conventional cell
Cell: a = 9.793 Å, c = 5.630 Å
Ho ×6 at 0.6416 0.7704 0.7409
Cu ×2 at 0.0000 0.0000 0.6954
Si ×2 at 0.6667 0.3333 0.8288
S ×6 at 0.5835 0.4779 0.9791
S ×6 at 0.9053 0.7396 0.7165
S ×2 at 0.6667 0.3333 0.4570
Volume 233.8 Å³ per formula unit, formation energy −500 kcal/mol

Ho3Cu3Sb4
Space group I-43d (No. 220), 40 atoms in the conventional cell
Cell: a = 9.455 Å
Ho ×12 at 0.6250 0.5000 0.2500
Cu ×12 at 0.6250 0.0000 0.7500
Sb ×16 at 0.3295 0.6705 0.1705
Volume 211.3 Å³ per formula unit, formation energy −202 kcal/mol

Ho7Cu5Sb
Space group Pm (No. 6), 13 atoms in the conventional cell
Cell: a = 4.939 Å, b = 3.944 Å, c = 15.898 Å, β = 97.95 °
Ho ×1 at 0.1000 0.5000 0.4276
Ho ×1 at 0.0382 0.5000 0.8745
Ho ×1 at 0.0185 0.5000 0.2178
Ho ×1 at 0.9506 0.5000 0.6613
Ho ×1 at 0.5763 0.0000 0.3363
Ho ×1 at 0.5087 0.0000 0.7942
Ho ×1 at 0.4633 0.0000 0.0897
Cu ×1 at 0.8564 0.0000 0.9773
Cu ×1 at 0.8754 0.0000 0.5220
Cu ×1 at 0.5599 0.5000 0.9576
Cu ×1 at 0.6081 0.5000 0.4974
Cu ×1 at 0.0402 0.5000 0.0515
Sb ×1 at 0.4045 0.0000 0.5929
Volume 306.7 Å³ per formula unit, formation energy −33 kcal/mol

HoCuSb2
Space group P4/nmm (No. 129), 8 atoms in the conventional cell, origin choice 2
Cell: a = 4.234 Å, c = 9.777 Å
Ho ×2 at 0.2500 0.2500 0.7529
Cu ×2 at 0.2500 0.7500 0.5000
Sb ×2 at 0.2500 0.2500 0.3372
Sb ×2 at 0.2500 0.7500 0.0000
Volume 87.6 Å³ per formula unit, formation energy −71 kcal/mol

CuHo3SiSe7
Space group P6_3 (No. 173), 24 atoms in the conventional cell
Cell: a = 10.215 Å, c = 5.906 Å
Ho ×6 at 0.1313 0.3567 0.7271
Cu ×2 at 0.0000 0.0000 0.6814
Si ×2 at 0.3333 0.6667 0.3167
Se ×6 at 0.5201 0.1001 0.9716
Se ×6 at 0.7370 0.8355 0.2020
Se ×2 at 0.3333 0.6667 0.9378
Volume 266.9 Å³ per formula unit, formation energy −433 kcal/mol